## Crystal structures (computed, from a machine-learned potential, ±0.07 eV/atom)

### EuSn
Space group Cmcm (No. 63), 8 atoms in the conventional cell
Cell: a = 4.929 Å, b = 11.800 Å, c = 4.428 Å
Eu ×4 at 0.5000 0.6357 0.7500; neighbours 7 Sn at 3.35–3.54 Å, 10 Eu at 3.89–4.93 Å
Sn ×4 at 0.0000 0.5801 0.2500; neighbours 2 Sn at 2.91 Å, 7 Eu at 3.35–3.54 Å
Volume 64.4 Å³ per formula unit, formation energy -0.826 eV/atom

---

### Li4Co3MnO8
Space group P-1 (No. 2), 16 atoms in the conventional cell
Cell: a = 2.841 Å, b = 4.877 Å, c = 9.498 Å, α = 85.39 °, β = 82.45 °, γ = 88.88 °
Li ×2 at 0.8587 0.1216 0.7515; neighbours 6 O at 2.01–2.13 Å
Li ×2 at 0.6463 0.3805 0.2427; neighbours 6 O at 2.05–2.25 Å
Mn ×1 at 0.0000 0.5000 0.5000; neighbours 6 O at 1.90–2.13 Å
Co ×2 at 0.7500 0.7500 0.0005; neighbours 6 O at 1.91–1.93 Å
Co ×1 at 0.5000 0.0000 0.5000; neighbours 6 O at 1.92 Å
O ×2 at 0.2947 0.9309 0.8927; neighbours 3 Co at 1.91 Å, 3 Li at 2.06–2.13 Å
O ×2 at 0.0440 0.1798 0.3900; neighbours 2 Co at 1.92 Å, 1 Mn at 1.94 Å, 3 Li at 2.06–2.25 Å
O ×2 at 0.7936 0.4337 0.8921; neighbours 3 Co at 1.92 Å, 3 Li at 2.05–2.09 Å
O ×2 at 0.6041 0.6981 0.3800; neighbours 2 Mn at 1.90–2.13 Å, 1 Co at 1.93 Å, 3 Li at 2.01–2.10 Å
Volume 130.1 Å³ per formula unit, formation energy -1.855 eV/atom

---

### CoMnO4
Space group P2_1 (No. 4), 12 atoms in the conventional cell
Cell: a = 2.831 Å, b = 8.915 Å, c = 4.882 Å, β = 90.22 °
Mn ×2 at 0.6247 0.9999 0.8743; neighbours 6 O at 1.89 Å
Co ×2 at 0.8753 0.5001 0.6256; neighbours 6 O at 1.87 Å
O ×2 at 0.6247 0.1054 0.5374; neighbours 2 Co at 1.87 Å, 1 Mn at 1.89 Å
O ×2 at 0.1240 0.8933 0.7051; neighbours 1 Co at 1.87 Å, 2 Mn at 1.89 Å
O ×2 at 0.3754 0.3945 0.7886; neighbours 2 Co at 1.87 Å, 1 Mn at 1.90 Å
O ×2 at 0.1255 0.1068 0.0432; neighbours 1 Co at 1.88 Å, 2 Mn at 1.89 Å
Volume 61.6 Å³ per formula unit, formation energy -1.320 eV/atom

---

### Tl4CaAl4O12
Space group Pm (No. 6), 21 atoms in the conventional cell
Cell: a = 5.107 Å, b = 6.342 Å, c = 8.512 Å, β = 104.47 °
Ca ×1 at 0.2887 0.5000 0.2934; neighbours 8 O at 2.30–3.06 Å
Al ×2 at 0.8558 0.7548 0.5072; neighbours 4 O at 1.75–1.84 Å
Al ×2 at 0.6758 0.7525 0.1093; neighbours 5 O at 1.80–1.95 Å
Tl ×1 at 0.0130 0.0000 0.8975; neighbours 6 O at 2.18–2.39 Å
Tl ×1 at 0.2837 0.0000 0.3346; neighbours 7 O at 2.18–2.96 Å
Tl ×1 at 0.4251 0.5000 0.7123; neighbours 5 O at 2.30–2.60 Å, 1 Tl at 2.76 Å
Tl ×1 at 0.0555 0.5000 0.8995; neighbours 6 O at 2.22–2.69 Å, 1 Tl at 2.76 Å
O ×1 at 0.7765 0.5000 0.5871; neighbours 2 Al at 1.84 Å, 2 Tl at 2.30–2.68 Å, 1 Ca at 3.06 Å
O ×2 at 0.7345 0.2624 0.8919; neighbours 1 Al at 1.95 Å, 3 Tl at 2.18–2.43 Å
O ×2 at 0.6089 0.7716 0.3228; neighbours 2 Al at 1.75–1.93 Å, 1 Tl at 2.22 Å, 1 Ca at 2.35 Å
O ×1 at 0.8363 0.5000 0.1563; neighbours 2 Al at 1.80 Å, 1 Ca at 2.31 Å, 1 Tl at 2.69 Å
O ×1 at 0.8716 0.0000 0.1453; neighbours 2 Al at 1.85 Å, 2 Tl at 2.31–2.39 Å
O ×2 at 0.1779 0.7365 0.4717; neighbours 1 Al at 1.75 Å, 2 Tl at 2.18–2.60 Å, 1 Ca at 2.30 Å
O ×2 at 0.3081 0.7611 0.0394; neighbours 1 Al at 1.82 Å, 3 Tl at 2.25–2.96 Å, 1 Ca at 2.75 Å
O ×1 at 0.8524 0.0000 0.6144; neighbours 2 Al at 1.81 Å, 1 Tl at 2.34 Å
Volume 267.0 Å³ per formula unit, formation energy -2.173 eV/atom

---

### LaPdGa6
Space group P4/mmm (No. 123), 8 atoms in the conventional cell
Cell: a = 4.356 Å, c = 7.889 Å
La ×1 at 0.5000 0.5000 0.0000; neighbours 16 Ga at 3.31–3.39 Å, 2 Pd at 3.94 Å, 4 La at 4.36 Å
Ga ×4 at 0.0000 0.5000 0.6700; neighbours 2 Pd at 2.56 Å, 3 Ga at 2.59–2.68 Å, 2 La at 3.39 Å
Ga ×2 at 0.0000 0.0000 0.1525; neighbours 5 Ga at 2.41–2.59 Å, 4 La at 3.31 Å
Pd ×1 at 0.5000 0.5000 0.5000; neighbours 8 Ga at 2.56 Å, 2 La at 3.94 Å
Volume 149.7 Å³ per formula unit, formation energy -0.604 eV/atom

---

### In3Sb5O12
Space group I-43m (No. 217), 80 atoms in the conventional cell
Cell: a = 10.490 Å
In ×12 at 0.7500 0.5000 0.0000; neighbours 8 O at 2.14–2.51 Å
Sb ×8 at 0.7594 0.7594 0.7594; neighbours 3 O at 1.99 Å
Sb ×12 at 0.5000 0.5000 0.2174; neighbours 4 O at 1.98–2.13 Å
O ×24 at 0.6605 0.8619 0.1381; neighbours 2 Sb at 1.99–2.13 Å, 2 In at 2.51 Å
O ×24 at 0.6031 0.9023 0.3969; neighbours 1 Sb at 1.98 Å, 2 In at 2.14 Å
Volume 288.6 Å³ per formula unit, formation energy -1.643 eV/atom

---

### Cu8O
Space group P2/m (No. 10), 9 atoms in the conventional cell
Cell: a = 4.254 Å, b = 5.349 Å, c = 4.549 Å, β = 90.36 °
Cu ×2 at 0.7717 0.0000 0.3494; neighbours 1 O at 1.96 Å, 7 Cu at 2.37–2.68 Å
Cu ×2 at 0.7539 0.5000 0.3350; neighbours 12 Cu at 2.50–2.68 Å
Cu ×4 at 0.2379 0.7284 0.1816; neighbours 1 O at 2.01 Å, 8 Cu at 2.44–2.65 Å
O ×1 at 0.5000 0.0000 0.0000; neighbours 6 Cu at 1.96–2.01 Å
Volume 103.5 Å³ per formula unit, formation energy -0.079 eV/atom

---

### ThAu2Al2
Space group P4/nmm (No. 129), 10 atoms in the conventional cell, origin choice 2
Cell: a = 4.360 Å, c = 10.324 Å
Th ×2 at 0.7500 0.7500 0.2485; neighbours 9 Al at 3.31–3.92 Å, 9 Au at 3.33–3.93 Å, 4 Th at 4.36 Å
Al ×2 at 0.7500 0.2500 0.5000; neighbours 4 Au at 2.55 Å, 4 Th at 3.39 Å
Al ×2 at 0.7500 0.7500 0.8686; neighbours 5 Au at 2.48–2.57 Å, 5 Th at 3.31–3.92 Å
Au ×2 at 0.7500 0.2500 0.0000; neighbours 4 Al at 2.57 Å, 4 Au at 3.08 Å, 4 Th at 3.37 Å
Au ×2 at 0.7500 0.7500 0.6288; neighbours 5 Al at 2.48–2.55 Å, 5 Th at 3.33–3.93 Å
Volume 98.1 Å³ per formula unit, formation energy -0.750 eV/atom